# Crystal structure (calculated, ±0.03 eV/atom)

Ba3CrO5
Space group I4/mcm (No. 140), 36 atoms in the conventional cell
Cell: a = 7.240 Å, c = 11.657 Å
Ba ×4 at 0.0000 0.0000 0.2500
Ba ×8 at 0.1787 0.3213 0.5000
Cr ×4 at 0.0000 0.5000 0.2500
O ×4 at 0.5000 0.5000 0.0000
O ×16 at 0.3635 0.8635 0.1571
Volume 152.7 Å³ per formula unit, formation energy -2.806 eV/atom
Same arrangement of atoms: Rb3MgH5, Cs3MnBr5, Rb3MnH5, Ba3GeO5